Crystal structures (computed, from a machine-learned potential, ±1.2 kcal/mol per atom)

### K2CuVS2
Space group P1 (No. 1), 24 atoms in the conventional cell
Cell: a = 3.933 Å, b = 8.611 Å, c = 19.745 Å, α = 77.62 °, β = 86.44 °, γ = 77.48 °
K ×1 at 0.2105 0.4984 0.6914; neighbours 6 S at 3.10–3.32 Å
K ×1 at 0.9301 0.1834 0.5014; neighbours 5 S at 3.05–3.14 Å
K ×1 at 0.6139 0.8084 0.4974; neighbours 5 S at 3.11–3.22 Å
K ×1 at 0.6740 0.8917 0.9057; neighbours 2 S at 3.35–3.40 Å
K ×1 at 0.8168 0.4949 0.3349; neighbours 6 S at 3.13–3.56 Å
K ×1 at 0.1999 0.4114 0.8714; neighbours 4 S at 3.19–3.22 Å
K ×1 at 0.3412 0.5850 0.1365; neighbours 4 S at 3.11–3.14 Å
K ×1 at 0.8929 0.1110 0.0922; neighbours 2 S at 3.26–3.32 Å
V ×1 at 0.6272 0.9065 0.3113; neighbours 4 S at 2.47–2.64 Å, 2 V at 2.48–2.53 Å, 3 Cu at 2.53–2.57 Å
V ×1 at 0.0311 0.0904 0.3138; neighbours 4 S at 2.47–2.63 Å, 2 V at 2.48–2.53 Å, 3 Cu at 2.55–2.59 Å
V ×1 at 0.5108 0.9098 0.6827; neighbours 4 S at 2.45–2.56 Å, 2 V at 2.50–2.56 Å, 3 Cu at 2.56–2.61 Å
V ×1 at 0.9109 0.0979 0.6845; neighbours 4 S at 2.43–2.62 Å, 2 V at 2.50–2.56 Å, 3 Cu at 2.55–2.60 Å
Cu ×1 at 0.1633 0.8963 0.2299; neighbours 3 S at 2.24–2.87 Å, 3 V at 2.53–2.57 Å
Cu ×1 at 0.5060 0.1850 0.2309; neighbours 3 S at 2.25–2.93 Å, 3 V at 2.54–2.59 Å
Cu ×1 at 0.0344 0.8212 0.7673; neighbours 3 S at 2.28–2.96 Å, 3 V at 2.55–2.61 Å
Cu ×1 at 0.3752 0.1013 0.7684; neighbours 3 S at 2.28–2.92 Å, 3 V at 2.55–2.60 Å
S ×1 at 0.7194 0.7914 0.2056; neighbours 2 Cu at 2.24 Å, 1 V at 2.47 Å, 4 K at 3.11–3.32 Å
S ×1 at 0.9512 0.3158 0.2105; neighbours 2 Cu at 2.25 Å, 1 V at 2.48 Å, 4 K at 3.11–3.26 Å
S ×1 at 0.5942 0.6813 0.7851; neighbours 2 Cu at 2.28 Å, 1 V at 2.48 Å, 5 K at 3.20–3.35 Å
S ×1 at 0.1638 0.7831 0.3779; neighbours 3 V at 2.47–2.63 Å, 1 Cu at 2.87 Å, 4 K at 3.11–3.37 Å
S ×1 at 0.8130 0.2230 0.7870; neighbours 2 Cu at 2.28 Å, 1 V at 2.46 Å, 5 K at 3.19–3.40 Å
S ×1 at 0.4867 0.1413 0.3824; neighbours 3 V at 2.47–2.64 Å, 1 Cu at 2.93 Å, 5 K at 3.13–3.56 Å
S ×1 at 0.0515 0.8649 0.6143; neighbours 3 V at 2.45–2.62 Å, 1 Cu at 2.96 Å, 4 K at 3.11–3.14 Å
S ×1 at 0.3821 0.2064 0.6176; neighbours 3 V at 2.43–2.56 Å, 1 Cu at 2.92 Å, 3 K at 3.05–3.10 Å
Volume 159.4 Å³ per formula unit, formation energy -106 kcal/mol

---

### KCuZrS3
Space group Cmcm (No. 63), 24 atoms in the conventional cell
Cell: a = 3.724 Å, b = 13.890 Å, c = 9.730 Å
K ×4 at 0.0000 0.2553 0.2500; neighbours 8 S at 3.12–3.38 Å
Zr ×4 at 0.5000 0.5000 0.0000; neighbours 6 S at 2.58 Å
Cu ×4 at 0.5000 0.0361 0.2500; neighbours 4 S at 2.29–2.33 Å
S ×4 at 0.5000 0.4356 0.2500; neighbours 2 Cu at 2.33 Å, 2 Zr at 2.59 Å, 2 K at 3.12 Å
S ×8 at 0.0000 0.3765 0.5509; neighbours 1 Cu at 2.29 Å, 2 Zr at 2.58 Å, 3 K at 3.25–3.38 Å
Volume 125.8 Å³ per formula unit, formation energy -205 kcal/mol

---

### K5CuSb2
Space group R-3m (No. 166), 24 atoms in the conventional cell
Cell: a = 5.879 Å, c = 27.941 Å
K ×3 at 0.6667 0.3333 0.8333; neighbours 8 K at 3.67–3.74 Å, 6 Sb at 4.03 Å
K ×6 at 0.6667 0.3333 0.6993; neighbours 3 Cu at 3.51 Å, 3 Sb at 3.74 Å, 8 K at 3.74–4.18 Å
K ×6 at 0.3333 0.6667 0.8832; neighbours 4 Sb at 3.48–3.57 Å, 10 K at 3.67–4.39 Å
Cu ×3 at 0.3333 0.6667 0.6667; neighbours 2 Sb at 2.48 Å, 6 K at 3.51 Å
Sb ×6 at 0.3333 0.6667 0.7556; neighbours 1 Cu at 2.48 Å, 10 K at 3.48–4.03 Å
Volume 278.8 Å³ per formula unit, formation energy -84 kcal/mol

---

### KCu2SbSe3
Space group P2_1/c (No. 14), 56 atoms in the conventional cell
Cell: a = 6.647 Å, b = 10.840 Å, c = 19.483 Å, β = 108.38 °
K ×4 at 0.9843 0.8678 0.2856; neighbours 8 Se at 3.28–3.93 Å
K ×4 at 0.4870 0.8716 0.7892; neighbours 8 Se at 3.24–3.86 Å
Cu ×4 at 0.1430 0.8648 0.1292; neighbours 3 Se at 2.42 Å
Cu ×4 at 0.4511 0.6684 0.9458; neighbours 3 Se at 2.39–2.43 Å, 1 Sb at 2.72 Å
Cu ×4 at 0.1620 0.5373 0.0822; neighbours 4 Se at 2.43–2.50 Å
Cu ×4 at 0.6656 0.9502 0.0860; neighbours 4 Se at 2.42–2.65 Å
Sb ×4 at 0.6221 0.6430 0.0914; neighbours 3 Se at 2.59 Å, 1 Cu at 2.72 Å
Sb ×4 at 0.0108 0.8530 0.9810; neighbours 3 Se at 2.57–2.60 Å
Se ×4 at 0.6082 0.8685 0.9641; neighbours 3 Cu at 2.39–2.65 Å, 1 Sb at 2.60 Å, 1 K at 3.24 Å
Se ×4 at 0.0085 0.9371 0.8558; neighbours 2 Cu at 2.43 Å, 1 Sb at 2.60 Å, 4 K at 3.37–3.86 Å
Se ×4 at 0.5053 0.4535 0.1518; neighbours 2 Cu at 2.41–2.43 Å, 1 Sb at 2.60 Å, 4 K at 3.31–3.93 Å
Se ×4 at 0.5219 0.8242 0.1616; neighbours 2 Cu at 2.42–2.44 Å, 1 Sb at 2.60 Å, 3 K at 3.29–3.44 Å
Se ×4 at 0.1090 0.6289 0.9625; neighbours 3 Cu at 2.43–2.50 Å, 1 Sb at 2.57 Å, 1 K at 3.28 Å
Se ×4 at 0.0235 0.6671 0.1594; neighbours 2 Cu at 2.42–2.44 Å, 1 Sb at 2.59 Å, 3 K at 3.34–3.42 Å
Volume 166.5 Å³ per formula unit, formation energy -92 kcal/mol

---

### KCuSe
Space group P6_3/mmc (No. 194), 6 atoms in the conventional cell
Cell: a = 4.169 Å, c = 9.424 Å
K ×2 at 0.0000 0.0000 0.0000; neighbours 6 Se at 3.37 Å
Cu ×2 at 0.3333 0.6667 0.7500; neighbours 3 Se at 2.41 Å
Se ×2 at 0.3333 0.6667 0.2500; neighbours 3 Cu at 2.41 Å, 6 K at 3.37 Å
Volume 70.9 Å³ per formula unit, formation energy -60 kcal/mol

---

### KCu3SiSe4
Space group P-43m (No. 215), 9 atoms in the conventional cell
Cell: a = 6.077 Å
K ×1 at 0.5000 0.5000 0.5000; neighbours 4 Se at 3.02 Å
Cu ×3 at 0.0000 0.5000 0.0000; neighbours 4 Se at 2.53 Å
Si ×1 at 0.0000 0.0000 0.0000; neighbours 4 Se at 2.25 Å
Se ×4 at 0.2136 0.2136 0.2136; neighbours 1 Si at 2.25 Å, 3 Cu at 2.53 Å, 1 K at 3.02 Å
Volume 224.4 Å³ per formula unit, formation energy -101 kcal/mol
Same arrangement of atoms: Cu3HgVSe4, BaCu3NiSe4, NaCu3GeSe4, BaCu3ScSe4

---

### K3Cu3Ta2Se8
Space group C2/c (No. 15), 64 atoms in the conventional cell
Cell: a = 24.173 Å, b = 5.687 Å, c = 14.740 Å, β = 121.63 °
K ×8 at 0.3107 0.9667 0.9072; neighbours 8 Se at 3.29–4.18 Å
K ×4 at 0.0000 0.0000 0.5000; neighbours 8 Se at 3.34–3.53 Å
Ta ×8 at 0.1262 0.7236 0.7804; neighbours 4 Se at 2.38–2.42 Å
Cu ×4 at 0.0000 0.7317 0.7500; neighbours 4 Se at 2.45 Å
Cu ×8 at 0.8765 0.2246 0.7194; neighbours 4 Se at 2.44–2.46 Å
Se ×8 at 0.0938 0.9630 0.8808; neighbours 1 Ta at 2.42 Å, 2 Cu at 2.45 Å, 2 K at 3.53–3.67 Å
Se ×8 at 0.0352 0.4847 0.6534; neighbours 1 Ta at 2.42 Å, 2 Cu at 2.45 Å, 2 K at 3.38–3.52 Å
Se ×8 at 0.1584 0.9727 0.6842; neighbours 1 Ta at 2.40 Å, 1 Cu at 2.46 Å, 4 K at 3.34–3.42 Å
Se ×8 at 0.2843 0.9781 0.6035; neighbours 1 Ta at 2.38 Å, 1 Cu at 2.44 Å, 4 K at 3.29–4.18 Å
Volume 431.3 Å³ per formula unit, formation energy -356 kcal/mol

---

### K2CuTaSe4
Space group Fddd (No. 70), 64 atoms in the conventional cell, origin choice 2
Cell: a = 5.719 Å, b = 13.408 Å, c = 23.721 Å
K ×16 at 0.8750 0.3750 0.1951; neighbours 8 Se at 3.43–3.61 Å
Ta ×8 at 0.3750 0.3750 0.8750; neighbours 4 Se at 2.40 Å
Cu ×8 at 0.1250 0.6250 0.1250; neighbours 4 Se at 2.46 Å
Se ×32 at 0.8664 0.7294 0.1830; neighbours 1 Ta at 2.40 Å, 1 Cu at 2.46 Å, 4 K at 3.43–3.61 Å
Volume 227.3 Å³ per formula unit, formation energy -198 kcal/mol